# Relaxed crystal structures (calculated, from a machine-learned potential, ±0.03 eV/atom)

KY3F10
Space group Fm-3m (No. 225), 112 atoms in the conventional cell
Cell: a = 11.488 Å
K ×8 at 0.2500 0.2500 0.7500
Y ×24 at 0.0000 0.5000 0.2600
F ×32 at 0.1119 0.1119 0.8881
F ×48 at 0.1660 0.6660 0.0000
Volume 189.5 Å³ per formula unit, formation energy -4.307 eV/atom

KYF4
Space group P3_1 (No. 144), 108 atoms in the conventional cell
Cell: a = 13.975 Å, c = 10.112 Å
K ×3 at 0.4485 0.0498 0.3244
K ×3 at 0.9338 0.5540 0.3527
K ×3 at 0.7685 0.7287 0.3188
K ×3 at 0.2787 0.2083 0.3479
K ×3 at 0.6170 0.8985 0.3468
K ×3 at 0.1247 0.3986 0.3169
Y ×3 at 0.8007 0.2267 0.3317
Y ×3 at 0.9516 0.0671 0.3189
Y ×3 at 0.4456 0.5384 0.3433
Y ×3 at 0.6099 0.3927 0.3257
Y ×3 at 0.1198 0.8784 0.3241
Y ×3 at 0.2705 0.7193 0.3493
F ×3 at 0.7998 0.2677 0.1134
F ×3 at 0.7368 0.2126 0.5396
F ×3 at 0.8800 0.9254 0.4605
F ×3 at 0.9950 0.0633 0.6504
F ×3 at 0.4047 0.5363 0.5606
F ×3 at 0.4547 0.6010 0.1344
F ×3 at 0.6562 0.3934 0.6600
F ×3 at 0.7040 0.4516 0.1351
F ×3 at 0.0563 0.8710 0.5319
F ×3 at 0.1227 0.9196 0.1062
F ×3 at 0.2156 0.6283 0.5418
F ×3 at 0.2720 0.6791 0.0148
F ×3 at 0.4323 0.0582 0.0708
F ×3 at 0.4721 0.0559 0.5800
F ×3 at 0.9116 0.5557 0.6090
F ×3 at 0.4747 0.4050 0.4323
F ×3 at 0.7915 0.7271 0.5713
F ×3 at 0.7560 0.7354 0.0661
F ×3 at 0.8218 0.0892 0.4236
F ×3 at 0.2550 0.2140 0.6047
F ×3 at 0.6074 0.9119 0.6010
F ×3 at 0.6101 0.8687 0.0925
F ×3 at 0.1505 0.4038 0.5723
F ×3 at 0.1230 0.4224 0.0611
Volume 95.0 Å³ per formula unit, formation energy -4.021 eV/atom

K3YbF6
Space group Fm-3m (No. 225), 40 atoms in the conventional cell
Cell: a = 9.161 Å
K ×8 at 0.7500 0.2500 0.2500
K ×4 at 0.0000 0.0000 0.0000
Yb ×4 at 0.0000 0.5000 0.0000
F ×24 at 0.7308 0.0000 0.0000
Volume 192.2 Å³ per formula unit, formation energy -3.432 eV/atom

K3YbF6
Space group I4/mmm (No. 139), 20 atoms in the conventional cell
Cell: a = 6.869 Å, c = 9.074 Å
K ×4 at 0.5000 0.0000 0.7500
K ×2 at 0.0000 0.0000 0.5000
Yb ×2 at 0.5000 0.5000 0.5000
F ×8 at 0.8078 0.5000 0.5000
F ×4 at 0.0000 0.0000 0.2365
Volume 214.1 Å³ per formula unit, formation energy -3.381 eV/atom

KYb3F10
Space group Fm-3m (No. 225), 112 atoms in the conventional cell
Cell: a = 11.351 Å
K ×8 at 0.2500 0.7500 0.7500
Yb ×24 at 0.7598 0.5000 0.0000
F ×48 at 0.0000 0.6659 0.3341
F ×32 at 0.6119 0.8881 0.1119
Volume 182.8 Å³ per formula unit, formation energy -4.105 eV/atom

K2YbF5
Space group Pnma (No. 62), 32 atoms in the conventional cell
Cell: a = 10.656 Å, b = 7.144 Å, c = 6.506 Å
K ×8 at 0.6707 0.9967 0.5368
Yb ×4 at 0.9974 0.2500 0.5642
F ×4 at 0.6914 0.2500 0.8410
F ×4 at 0.8328 0.2500 0.3742
F ×4 at 0.9871 0.2500 0.8942
F ×8 at 0.9258 0.5355 0.6485
Volume 123.8 Å³ per formula unit, formation energy -3.667 eV/atom

K2ZnF4
Space group I4/mmm (No. 139), 14 atoms in the conventional cell
Cell: a = 4.023 Å, c = 12.989 Å
K ×4 at 0.0000 0.0000 0.3543
Zn ×2 at 0.5000 0.5000 0.5000
F ×4 at 0.5000 0.0000 0.0000
F ×4 at 0.5000 0.5000 0.3448
Volume 105.1 Å³ per formula unit, formation energy -2.908 eV/atom

KZnF3
Space group Pm-3m (No. 221), 5 atoms in the conventional cell
Cell: a = 4.028 Å
K ×1 at 0.0000 0.0000 0.0000
Zn ×1 at 0.5000 0.5000 0.5000
F ×3 at 0.0000 0.5000 0.5000
Volume 65.4 Å³ per formula unit, formation energy -2.881 eV/atom